## Crystal structures (calculated, machine-learned potential, ±0.05 eV per atom)

### La6Fe9Al4P
Space group I4/mcm (No. 140), 80 atoms in the conventional cell
Cell: a = 8.181 Å, c = 23.351 Å
La ×16 at 0.1709 0.6709 0.1930; neighbours 1 Fe at 3.17 Å, 10 La at 3.23–4.29 Å, 2 P at 3.31 Å, 3 Al at 3.31–3.33 Å
La ×8 at 0.0000 0.0000 0.1091; neighbours 8 Fe at 3.12–3.25 Å, 4 Al at 3.28 Å, 1 P at 3.29 Å, 5 La at 3.61–5.09 Å
Al ×16 at 0.6186 0.1186 0.0954; neighbours 6 Fe at 2.54–2.66 Å, 1 Al at 2.75 Å, 5 La at 3.28–3.33 Å
Fe ×16 at 0.5694 0.7100 0.5000; neighbours 8 Fe at 2.44–2.59 Å, 2 Al at 2.66 Å, 2 La at 3.12 Å
Fe ×16 at 0.1757 0.6757 0.0574; neighbours 6 Fe at 2.43–2.68 Å, 3 Al at 2.54–2.61 Å, 3 La at 3.17–3.25 Å
Fe ×4 at 0.5000 0.0000 0.5000; neighbours 8 Fe at 2.43 Å, 4 Al at 2.62 Å
P ×4 at 0.0000 0.0000 0.2500; neighbours 10 La at 3.29–3.31 Å
Volume 390.8 Å³ per formula unit, formation energy -5.95 eV per formula unit

### Li2Al2FeO6
Space group C2 (No. 5), 44 atoms in the conventional cell
Cell: a = 9.673 Å, b = 8.364 Å, c = 4.840 Å, β = 99.22 °
Li ×2 at 0.0000 0.2550 0.5000; neighbours 6 O at 2.08–2.13 Å
Li ×2 at 0.5000 0.2521 0.0000; neighbours 6 O at 2.10–2.14 Å
Li ×2 at 0.5000 0.0929 0.5000; neighbours 6 O at 2.05–2.17 Å
Li ×2 at 0.0000 0.0947 0.0000; neighbours 6 O at 2.03–2.21 Å
Al ×4 at 0.2485 0.5789 0.2499; neighbours 6 O at 1.87–1.94 Å
Al ×4 at 0.2483 0.4136 0.7513; neighbours 6 O at 1.85–1.94 Å
Fe ×4 at 0.2501 0.2489 0.2507; neighbours 6 O at 1.84–1.91 Å
O ×4 at 0.1449 0.0882 0.3744; neighbours 1 Fe at 1.84 Å, 2 Al at 1.94 Å, 2 Li at 2.11–2.13 Å
O ×4 at 0.1441 0.5863 0.8797; neighbours 1 Fe at 1.87 Å, 2 Al at 1.91 Å, 2 Li at 2.11 Å
O ×4 at 0.8544 0.2425 0.1195; neighbours 2 Al at 1.88–1.90 Å, 1 Fe at 1.91 Å, 2 Li at 2.03–2.13 Å
O ×4 at 0.3541 0.2459 0.6185; neighbours 2 Al at 1.88–1.91 Å, 1 Fe at 1.90 Å, 2 Li at 2.05–2.14 Å
O ×4 at 0.1470 0.4164 0.3935; neighbours 2 Al at 1.85–1.87 Å, 1 Fe at 1.91 Å, 2 Li at 2.08–2.17 Å
O ×4 at 0.1479 0.9139 0.8890; neighbours 2 Al at 1.87–1.89 Å, 1 Fe at 1.88 Å, 2 Li at 2.10–2.21 Å
Volume 96.6 Å³ per formula unit, formation energy -28.24 eV per formula unit

### Li2AlFeO4
Space group P2_1/c (No. 14), 32 atoms in the conventional cell
Cell: a = 6.378 Å, b = 5.039 Å, c = 10.720 Å, β = 90.04 °
Li ×4 at 0.5005 0.8208 0.0823; neighbours 4 O at 1.92–2.03 Å
Li ×4 at 0.7450 0.3298 0.1657; neighbours 4 O at 1.86–2.09 Å
Al ×4 at 0.0012 0.3274 0.4095; neighbours 4 O at 1.73–1.83 Å
Fe ×4 at 0.7355 0.8300 0.3337; neighbours 4 O at 1.77–1.99 Å
O ×4 at 0.5036 0.7084 0.4038; neighbours 1 Fe at 1.77 Å, 3 Li at 1.86–1.96 Å
O ×4 at 0.7740 0.2031 0.3434; neighbours 1 Al at 1.73 Å, 1 Fe at 1.90 Å, 2 Li at 2.01 Å
O ×4 at 0.7747 0.7189 0.1656; neighbours 1 Al at 1.73 Å, 1 Fe at 1.90 Å, 2 Li at 1.97–2.03 Å
O ×4 at 0.9856 0.6883 0.4223; neighbours 2 Al at 1.81–1.83 Å, 1 Fe at 1.99 Å, 1 Li at 2.09 Å
Volume 86.1 Å³ per formula unit, formation energy -19.37 eV per formula unit

### Li3Al2FeO6
Space group P-1 (No. 2), 24 atoms in the conventional cell
Cell: a = 5.250 Å, b = 5.756 Å, c = 7.697 Å, α = 90.65 °, β = 98.56 °, γ = 90.24 °
Li ×2 at 0.1767 0.8437 0.0952; neighbours 5 O at 1.98–2.09 Å
Li ×2 at 0.3479 0.6638 0.4204; neighbours 5 O at 1.97–2.17 Å
Li ×2 at 0.5044 0.8351 0.7441; neighbours 5 O at 1.95–2.10 Å
Al ×2 at 0.1760 0.1674 0.5889; neighbours 5 O at 1.78–1.98 Å
Al ×2 at 0.6576 0.6733 0.0776; neighbours 5 O at 1.77–1.99 Å
Fe ×2 at 0.9954 0.6691 0.7534; neighbours 5 O at 1.88–2.07 Å
O ×2 at 0.9765 0.6660 0.2535; neighbours 2 Al at 1.82–1.99 Å, 1 Fe at 1.94 Å, 2 Li at 2.01–2.17 Å
O ×2 at 0.1720 0.1866 0.0752; neighbours 1 Al at 1.78 Å, 1 Fe at 1.88 Å, 3 Li at 1.98–2.09 Å
O ×2 at 0.1461 0.8524 0.5814; neighbours 2 Al at 1.82–1.98 Å, 1 Fe at 1.96 Å, 2 Li at 2.05–2.10 Å
O ×2 at 0.3092 0.3227 0.4253; neighbours 1 Al at 1.78 Å, 1 Fe at 1.95 Å, 3 Li at 1.96–2.00 Å
O ×2 at 0.5297 0.8289 0.2449; neighbours 2 Al at 1.77–1.85 Å, 3 Li at 1.95–2.03 Å
O ×2 at 0.3406 0.6424 0.9203; neighbours 2 Al at 1.82–1.91 Å, 2 Li at 2.05 Å, 1 Fe at 2.07 Å
Volume 115.0 Å³ per formula unit, formation energy -32.17 eV per formula unit

### Li2AlFeO4
Space group Pc (No. 7), 16 atoms in the conventional cell
Cell: a = 4.939 Å, b = 5.380 Å, c = 8.008 Å, β = 128.01 °
Li ×2 at 0.2473 0.6714 0.7496; neighbours 4 O at 1.95–2.00 Å
Li ×2 at 0.4996 0.8360 0.5021; neighbours 4 O at 1.98–1.99 Å
Al ×2 at 0.0039 0.8322 0.0003; neighbours 4 O at 1.76 Å
Fe ×2 at 0.7539 0.3332 0.7531; neighbours 4 O at 1.87 Å
O ×2 at 0.8901 0.1447 0.9910; neighbours 1 Al at 1.76 Å, 1 Fe at 1.88 Å, 2 Li at 1.97–1.99 Å
O ×2 at 0.6707 0.6678 0.7726; neighbours 1 Al at 1.77 Å, 1 Fe at 1.87 Å, 2 Li at 1.98 Å
O ×2 at 0.1114 0.3169 0.7306; neighbours 1 Al at 1.77 Å, 1 Fe at 1.88 Å, 2 Li at 1.99 Å
O ×2 at 0.3711 0.1811 0.5104; neighbours 1 Al at 1.77 Å, 1 Fe at 1.87 Å, 2 Li at 1.95–1.98 Å
Volume 83.8 Å³ per formula unit, formation energy -20.02 eV per formula unit

### Li2AlFeO4
Space group C222_1 (No. 20), 32 atoms in the conventional cell
Cell: a = 7.402 Å, b = 7.479 Å, c = 6.301 Å
Li ×4 at 0.8160 0.5000 0.0000; neighbours 4 O at 1.94–2.04 Å
Li ×4 at 0.0000 0.1860 0.2500; neighbours 4 O at 1.92–2.04 Å
Al ×4 at 0.8265 0.5000 0.5000; neighbours 4 O at 1.76 Å
Fe ×4 at 0.0000 0.8253 0.2500; neighbours 4 O at 1.86–1.88 Å
O ×8 at 0.6913 0.5094 0.7288; neighbours 1 Al at 1.76 Å, 1 Fe at 1.88 Å, 2 Li at 1.94–2.04 Å
O ×8 at 0.9784 0.3180 0.5099; neighbours 1 Al at 1.77 Å, 1 Fe at 1.86 Å, 2 Li at 1.92–2.04 Å
Volume 87.2 Å³ per formula unit, formation energy -19.92 eV per formula unit

### Li6AlFeO6
Space group P-31c (No. 163), 28 atoms in the conventional cell
Cell: a = 5.306 Å, c = 9.615 Å
Li ×12 at 0.3160 0.9383 0.9256; neighbours 4 O at 1.88–2.01 Å
Al ×2 at 0.3333 0.6667 0.2500; neighbours 6 O at 1.94 Å
Fe ×2 at 0.0000 0.0000 0.7500; neighbours 6 O at 2.05 Å
O ×12 at 0.3490 0.0540 0.6342; neighbours 4 Li at 1.88–2.01 Å, 1 Al at 1.94 Å, 1 Fe at 2.05 Å
Volume 117.2 Å³ per formula unit, formation energy -31.59 eV per formula unit

### LiAl2FeO6
Space group C2/m (No. 12), 20 atoms in the conventional cell
Cell: a = 4.828 Å, b = 8.408 Å, c = 5.191 Å, β = 110.59 °
Li ×2 at 0.5000 0.0000 0.5000; neighbours 6 O at 2.11–2.26 Å
Al ×4 at 0.5000 0.1684 0.0000; neighbours 6 O at 1.88–1.90 Å
Fe ×2 at 0.5000 0.5000 0.0000; neighbours 6 O at 1.85 Å
O ×8 at 0.7577 0.1617 0.8003; neighbours 1 Fe at 1.85 Å, 2 Al at 1.88–1.90 Å, 1 Li at 2.11 Å
O ×4 at 0.2430 0.5000 0.1980; neighbours 1 Fe at 1.87 Å, 2 Al at 1.89 Å, 1 Li at 2.26 Å
Volume 98.6 Å³ per formula unit, formation energy -23.59 eV per formula unit